# Crystal structure (calculated, ±0.6 kJ/mol per atom)

Li
Space group Im-3m (No. 229), 2 atoms in the conventional cell
Cell: a = 3.439 Å
Li ×2 at 0.0000 0.0000 0.0000
Volume 20.3 Å³ per formula unit, formation energy 0 kJ/mol
Same arrangement of atoms: In, Sb, Hg, Sn

# Reaction energies between solids at 0 K

Li2O + BeS = Li2S + BeO   -2.06 ± 0.11 eV
4 RbCl + ZrI4 = 4 RbI + ZrCl4   -0.83 ± 0.09 eV

Li2O + IrO2 → Li2IrO3
Formation energies (eV): Li2O -6.229; IrO2 -2.588; Li2IrO3 -9.354.
ΔE = 1×(-9.354) − 1×(-6.229) − 1×(-2.588) ≈ -0.54 ± 0.1 eV

HgO + Ag2O → Ag2HgO2
Formation energies (eV): HgO -0.93; Ag2O -0.36; Ag2HgO2 -1.34.
ΔE = 1×(-1.34) − 1×(-0.93) − 1×(-0.36) = -0.05 ± 0.08 eV

La2S3 + Ho2S3 → 2 LaHoS3
Formation energies (eV): La2S3 -12.4519; Ho2S3 -11.9689; LaHoS3 -12.3330.
ΔE = 2×(-12.3330) − 1×(-12.4519) − 1×(-11.9689) ≈ -0.25 ± 0.2 eV

# Li8JO6, J = Ti, Cr, Mn and Co, space group P6_3cm (No. 185) (±0.03 eV per atom)

compound	a (Å)	c (Å)	volume per formula unit (Å³)	formation energy (eV per formula unit)
Li8TiO6	5.514	10.691	140.7	-35.85
Li8CrO6	5.471	10.651	138.0	-32.00
Li8MnO6	5.439	10.790	138.2	-30.56
Li8CoO6	5.462	10.692	138.2	-28.34

# Lowest-energy products of mixtures of solids, 0 K

4 Li2O + 3 Al -> Li3Al2 + Li5AlO4   -108 ± 30 kJ/mol
LaCl3 + CCl3: no products of lower energy found
SrS + Na2S: no products of lower energy found
Zr3N4 + Si3N4: no products of lower energy found
TcCl4 + ThCl4: no products of lower energy found
InI3 + CoI2: no products of lower energy found
ZnO + ReO2: no products of lower energy found
TbI3 + Fe: no products of lower energy found
YbCl3 + RuCl3: no products of lower energy found
Y2Se3 + In: no products of lower energy found

# Reaction energies between solids at 0 K

3 Li2O + Nd2S3 = 3 Li2S + Nd2O3
Formation energies (kJ/mol): Li2O -601; Nd2S3 -1168; Li2S -447; Nd2O3 -1807.
ΔE = 3×(-447) + 1×(-1807) − 3×(-601) − 1×(-1168) = -177 ± 30 kJ/mol

SrCl2 + BaS = SrS + BaCl2
Formation energies (kJ/mol): SrCl2 -837.4; BaS -473.4; SrS -479.6; BaCl2 -865.1.
ΔE = 1×(-479.6) + 1×(-865.1) − 1×(-837.4) − 1×(-473.4) ≈ -34 ± 11 kJ/mol

MgBr2 + CaTe = MgTe + CaBr2
Formation energies (kJ/mol): MgBr2 -512; CaTe -366; MgTe -208; CaBr2 -672.
ΔE = 1×(-208) + 1×(-672) − 1×(-512) − 1×(-366) = -2 ± 14 kJ/mol

3 Na2S + 2 LuCl3 = 6 NaCl + Lu2S3
Formation energies (kJ/mol): Na2S -371.7; LuCl3 -953.2; NaCl -412.8; Lu2S3 -1127.9.
ΔE = 6×(-412.8) + 1×(-1127.9) − 3×(-371.7) − 2×(-953.2) ≈ -583 ± 40 kJ/mol